Crystal structures of AgCNO (calculated, machine-learned potential, ±0.6 kcal/mol)

A) P2_1/m, 58.3 Å³ per formula unit, energy above the lowest 0.0 kcal/mol; a = 3.373 Å, b = 6.333 Å, c = 5.462 Å, β = 92.3 °
   Ag (0.000, 0.500, 0.500): 2 N at 2.12 Å
   C (0.669, 0.250, 0.921): 1 O at 1.19 Å, 1 N at 1.20 Å
   N (0.207, 0.750, 0.282): 1 C at 1.20 Å, 2 Ag at 2.12 Å
   O (0.459, 0.750, 0.880): 1 C at 1.19 Å

B) P1, 71.3 Å³ per formula unit, energy above the lowest 95.2 kcal/mol; a = 3.047 Å, b = 3.047 Å, c = 7.772 Å, α = 81.3 °, β = 88.2 °, γ = 90.0 °
   Ag (0.154, 0.965, 0.004): 4 N at 2.15 Å
   C (0.123, 0.225, 0.566): 1 O at 1.13 Å
   N (0.654, 0.464, 0.006): 4 Ag at 2.15 Å
   O (0.069, 0.346, 0.424): 1 C at 1.13 Å

C) Pmmn, 54.9 Å³ per formula unit, energy above the lowest 69.0 kcal/mol; a = 3.550 Å, b = 5.559 Å, c = 5.562 Å; origin choice 2
   Ag (0.250, 0.750, 0.394): 2 C at 2.26 Å, 2 O at 2.48 Å
   C (0.250, 0.250, 0.857): 1 N at 1.17 Å, 2 Ag at 2.26 Å
   N (0.750, 0.750, 0.932): 1 C at 1.17 Å, 1 O at 1.26 Å
   O (0.250, 0.250, 0.294): 1 N at 1.26 Å, 2 Ag at 2.48 Å


Crystal structures of AgCaO2 (±7 meV/atom)

A) C2/m, 53.0 Å³ per formula unit, relative energy 0 meV/atom; a = 6.773 Å, b = 9.240 Å, c = 3.390 Å, β = 91.4 °
   Ca (0.250, 0.750, 0.500): 6 O at 2.36–2.44 Å
   Ag (0.000, 0.000, 0.000): 6 O at 2.13–2.73 Å
   Ag (0.000, 0.500, 0.000): 4 O at 2.05 Å
   O (0.253, 0.000, 0.639): 3 Ag at 2.05–2.73 Å, 2 Ca at 2.36 Å
   O (0.000, 0.722, 0.000): 2 Ag at 2.05–2.57 Å, 4 Ca at 2.38–2.44 Å

B) Cmmm, 52.5 Å³ per formula unit, relative energy 31 meV/atom; a = 6.714 Å, b = 9.538 Å, c = 3.278 Å
   Ca (0.250, 0.250, 0.500): 6 O at 2.36–2.41 Å
   Ag (0.500, 0.000, 0.000): 6 O at 2.13–2.66 Å
   Ag (0.000, 0.000, 0.000): 6 O at 2.11–2.59 Å
   O (0.500, 0.722, 0.000): 2 Ag at 2.11–2.66 Å, 4 Ca at 2.36 Å
   O (0.702, 0.000, 0.500): 4 Ag at 2.13–2.59 Å, 2 Ca at 2.41 Å

C) P4/mmm, 51.3 Å³ per formula unit, relative energy 62 meV/atom; a = 3.332 Å, c = 4.623 Å
   Ca (0.000, 0.000, 0.500): 6 O at 2.31–2.36 Å
   Ag (0.500, 0.500, 0.000): 6 O at 2.31–2.36 Å
   O (0.000, 0.000, 0.000): 2 Ca at 2.31 Å, 4 Ag at 2.36 Å
   O (0.500, 0.500, 0.500): 2 Ag at 2.31 Å, 4 Ca at 2.36 Å